Li4Co3MP4O16 (Pm), M = Cr, Mn, Fe and Ni (computed, ±0.7 kcal/mol per atom)

{"compound": "Li4Co3CrP4O16", "a (Å)": "4.675", "b (Å)": "5.978", "c (Å)": "10.097", "β (°)": "90.7", "volume per formula unit (Å³)": "282.1", "energy of formation (kcal/mol)": "-1519"}
{"compound": "Li4Co3MnP4O16", "a (Å)": "4.679", "b (Å)": "5.931", "c (Å)": "10.196", "β (°)": "90.1", "volume per formula unit (Å³)": "283.0", "energy of formation (kcal/mol)": "-1541"}
{"compound": "Li4Co3FeP4O16", "a (Å)": "4.667", "b (Å)": "5.909", "c (Å)": "10.157", "β (°)": "90.0", "volume per formula unit (Å³)": "280.1", "energy of formation (kcal/mol)": "-1508"}
{"compound": "Li4Co3NiP4O16", "a (Å)": "4.665", "b (Å)": "5.875", "c (Å)": "10.088", "β (°)": "90.1", "volume per formula unit (Å³)": "276.5", "energy of formation (kcal/mol)": "-1495"}

* * *

Polymorphs of LiCoPO4 (±5 kJ/mol)

A) P1, 72.3 Å³ per formula unit, energy above the lowest 39.2 kJ/mol; a = 7.318 Å, b = 8.252 Å, c = 8.289 Å, α = 60.5 °, β = 86.8 °, γ = 85.2 °
   Li: 4 O at 1.86–2.08 Å
   Co: 4 to 6 O at 1.95–2.38 Å
   P: 4 O at 1.51–1.57 Å
   O: 1 P at 1.51–1.57 Å, 1 Li at 1.86–2.08 Å, 1 to 2 Co at 1.95–2.38 Å
B) Pnma, 69.6 Å³ per formula unit, energy above the lowest 0.0 kJ/mol; a = 10.128 Å, b = 5.890 Å, c = 4.668 Å
   Li: 6 O at 2.07–2.14 Å
   Co: 6 O at 2.05–2.18 Å
   P: 4 O at 1.52–1.56 Å
   O: 1 P at 1.52–1.56 Å, 1 to 2 Li at 2.07–2.14 Å, 1 to 2 Co at 2.05–2.18 Å
C) Pna2_1, 93.2 Å³ per formula unit, energy above the lowest 61.1 kJ/mol; a = 8.107 Å, b = 18.454 Å, c = 4.984 Å
   Li: 3 O at 1.79–1.96 Å
   Co: 4 O at 1.86–2.06 Å
   P: 4 O at 1.50–1.56 Å
   O: 1 P at 1.50–1.56 Å, 0 to 2 Li at 1.79–1.96 Å, 0 to 2 Co at 1.86–2.06 Å